Relaxed crystal structures (computed, from a machine-learned potential, ±3 kJ/mol per atom)

### Bi2Te3
Space group C2/m (No. 12), 10 atoms in the conventional cell
Cell: a = 14.220 Å, b = 4.510 Å, c = 5.272 Å, β = 103.48 °
Bi ×4 at 0.2944 0.5000 0.2042; neighbours 4 Te at 3.02–3.34 Å, 2 Bi at 3.17 Å
Te ×2 at 0.5000 0.5000 0.0000; neighbours 4 Te at 3.12 Å, 2 Bi at 3.34 Å
Te ×4 at 0.1045 0.5000 0.3675; neighbours 3 Bi at 3.02–3.28 Å, 2 Te at 3.12 Å
Volume 164.4 Å³ per formula unit, formation energy −15 kJ/mol

### LiCa3Fe5Sn3O16
Space group Pm (No. 6), 28 atoms in the conventional cell
Cell: a = 9.288 Å, b = 3.070 Å, c = 10.845 Å, β = 90.22 °
Li ×1 at 0.2416 0.0000 0.3765; neighbours 4 O at 2.18–2.24 Å
Ca ×1 at 0.2600 0.5000 0.8500; neighbours 8 O at 2.37–2.66 Å
Ca ×1 at 0.7407 0.0000 0.1477; neighbours 8 O at 2.32–2.59 Å
Ca ×1 at 0.7489 0.5000 0.6546; neighbours 8 O at 2.34–2.60 Å
Fe ×1 at 0.4283 0.5000 0.0992; neighbours 6 O at 2.01–2.10 Å
Fe ×1 at 0.4304 0.5000 0.6183; neighbours 6 O at 2.01–2.19 Å
Fe ×1 at 0.5837 0.0000 0.8900; neighbours 6 O at 1.98–2.13 Å
Fe ×1 at 0.9191 0.5000 0.3916; neighbours 6 O at 2.01–2.13 Å
Fe ×1 at 0.9260 0.5000 0.8860; neighbours 6 O at 2.04–2.17 Å
Sn ×1 at 0.0737 0.0000 0.1144; neighbours 6 O at 2.03–2.14 Å
Sn ×1 at 0.0836 0.0000 0.6036; neighbours 6 O at 2.01–2.09 Å
Sn ×1 at 0.5541 0.0000 0.3866; neighbours 6 O at 2.00–2.13 Å
O ×1 at 0.0197 0.5000 0.7163; neighbours 1 Fe at 2.04 Å, 2 Sn at 2.05 Å, 2 Ca at 2.60–2.66 Å
O ×1 at 0.0847 0.0000 0.9276; neighbours 1 Sn at 2.03 Å, 2 Fe at 2.17 Å, 2 Ca at 2.39 Å
O ×1 at 0.1234 0.5000 0.4771; neighbours 2 Sn at 2.09 Å, 1 Fe at 2.11 Å, 2 Li at 2.18 Å
O ×1 at 0.2117 0.5000 0.1536; neighbours 2 Sn at 2.04 Å, 1 Fe at 2.10 Å
O ×1 at 0.2830 0.0000 0.6771; neighbours 1 Sn at 2.01 Å, 2 Fe at 2.16 Å, 2 Ca at 2.43 Å
O ×1 at 0.3857 0.0000 0.9780; neighbours 3 Fe at 2.06–2.08 Å, 2 Ca at 2.37 Å
O ×1 at 0.4099 0.5000 0.4221; neighbours 2 Sn at 2.07 Å, 1 Fe at 2.14 Å, 2 Li at 2.24 Å
O ×1 at 0.4888 0.0000 0.2081; neighbours 2 Fe at 2.02 Å, 1 Sn at 2.03 Å, 1 Ca at 2.43 Å
O ×1 at 0.5249 0.5000 0.7859; neighbours 3 Fe at 1.98–2.01 Å, 2 Ca at 2.53–2.56 Å
O ×1 at 0.5873 0.0000 0.5686; neighbours 1 Sn at 2.00 Å, 2 Fe at 2.19 Å, 2 Ca at 2.34 Å
O ×1 at 0.6241 0.5000 0.0213; neighbours 3 Fe at 2.01–2.13 Å, 2 Ca at 2.32 Å
O ×1 at 0.7017 0.5000 0.3350; neighbours 1 Fe at 2.11 Å, 2 Sn at 2.13 Å, 2 Ca at 2.57 Å
O ×1 at 0.7899 0.0000 0.8313; neighbours 3 Fe at 2.02–2.07 Å, 2 Ca at 2.48 Å
O ×1 at 0.8827 0.0000 0.5236; neighbours 1 Sn at 2.05 Å, 2 Fe at 2.13 Å, 2 Ca at 2.44 Å
O ×1 at 0.9199 0.5000 0.0751; neighbours 1 Fe at 2.05 Å, 2 Sn at 2.14 Å, 2 Ca at 2.40 Å
O ×1 at 0.9724 0.0000 0.2808; neighbours 2 Fe at 2.01 Å, 1 Sn at 2.04 Å, 1 Ca at 2.59 Å
Volume 309.2 Å³ per formula unit, formation energy −5806 kJ/mol

### BaLaCl5
Space group P-1 (No. 2), 42 atoms in the conventional cell
Cell: a = 9.070 Å, b = 10.189 Å, c = 13.186 Å, α = 79.33 °, β = 74.06 °, γ = 75.27 °
Ba ×2 at 0.2104 0.2169 0.6155; neighbours 9 Cl at 3.07–3.43 Å
Ba ×2 at 0.3017 0.4771 0.2314; neighbours 12 Cl at 3.07–3.90 Å
Ba ×2 at 0.7726 0.1725 0.0614; neighbours 9 Cl at 2.96–3.63 Å
La ×2 at 0.2241 0.3164 0.9382; neighbours 9 Cl at 2.76–3.23 Å
La ×2 at 0.2677 0.6629 0.5844; neighbours 8 Cl at 2.78–3.02 Å
La ×2 at 0.2744 0.9827 0.2671; neighbours 8 Cl at 2.75–3.09 Å
Cl ×2 at 0.9362 0.0718 0.3456; neighbours 2 La at 2.91–3.00 Å, 1 Ba at 3.43 Å
Cl ×2 at 0.9826 0.3985 0.1190; neighbours 2 La at 2.85–3.12 Å, 2 Ba at 3.63–3.90 Å
Cl ×2 at 0.3800 0.2087 0.1155; neighbours 2 La at 2.93–2.96 Å, 2 Ba at 3.21–3.37 Å
Cl ×2 at 0.2380 0.1931 0.3822; neighbours 1 La at 2.75 Å, 2 Ba at 3.07–3.28 Å
Cl ×2 at 0.9902 0.2707 0.8479; neighbours 1 La at 2.87 Å, 3 Ba at 3.12–3.43 Å
Cl ×2 at 0.0269 0.5201 0.6224; neighbours 1 La at 2.81 Å, 2 Ba at 3.07–3.12 Å
Cl ×2 at 0.1226 0.0641 0.0752; neighbours 2 La at 3.05–3.09 Å, 2 Ba at 3.08–3.13 Å
Cl ×2 at 0.1501 0.7476 0.3850; neighbours 2 La at 2.91–3.00 Å, 2 Ba at 3.20–3.49 Å
Cl ×2 at 0.3658 0.0753 0.8107; neighbours 2 La at 3.04–3.07 Å, 2 Ba at 3.11–3.21 Å
Cl ×2 at 0.3812 0.4393 0.4569; neighbours 2 La at 2.89–3.02 Å, 2 Ba at 3.18 Å
Cl ×2 at 0.3972 0.7655 0.1301; neighbours 2 La at 2.92–3.23 Å, 2 Ba at 3.19–3.22 Å
Cl ×2 at 0.3499 0.4121 0.7227; neighbours 2 La at 2.84–2.91 Å, 2 Ba at 3.29–3.84 Å
Cl ×2 at 0.6635 0.4753 0.0217; neighbours 1 La at 2.76 Å, 3 Ba at 2.98–3.66 Å
Cl ×2 at 0.6055 0.2576 0.2731; neighbours 1 La at 2.78 Å, 2 Ba at 2.96–3.18 Å
Cl ×2 at 0.5814 0.1296 0.5549; neighbours 2 La at 2.89–2.91 Å, 1 Ba at 3.17 Å
Volume 187.4 Å³ per formula unit, formation energy −1919 kJ/mol